## Mixtures of solids and their lowest-energy products at 0 K (computed)

LiCl + NbCl5: no products of lower energy found
PbS + 2 K = Pb + K2S   -2.77 ± 0.14 eV
AlCl3 + CCl4: no products of lower energy found
Pr2O3 + 2 TiO2 = Pr2Ti2O7   -1.58 ± 0.18 eV
La2Te3 + PtTe2: no products of lower energy found
TbF3 + Sc: no products of lower energy found
K2O + Tb2O3: no products of lower energy found
MoSe2 + ThSe2: no products of lower energy found
ScCl3 + WCl4: no products of lower energy found
SbF5 + EuF2 = EuF3 + SbF4   -2.26 ± 0.07 eV

2 TiCl4 + Mo → MoCl2 + 2 TiCl3   -24 ± 5 kcal/mol
BaSe + NiSe: no products of lower energy found
NiSe + H2Se → H2 + NiSe2   -7 ± 6 kcal/mol

EuF2 + Dy: no products of lower energy found

Al2S3 + 2 U = 2 Al + U2S3
Formation energies (kcal/mol): Al2S3 -152.5; U 0.0; Al 0.0; U2S3 -222.3.
ΔE = 2×(0.0) + 1×(-222.3) − 1×(-152.5) − 2×(0.0) ≈ -70 ± 14 kcal/mol

PtSe2 + EuSe: no products of lower energy found

CuCl2 + PCl5: no products of lower energy found

SiSe2 + 4 HgSe = Hg4SiSe6
Formation energies (kcal/mol): SiSe2 -36.2; HgSe -12.7; Hg4SiSe6 -89.3.
ΔE = 1×(-89.3) − 1×(-36.2) − 4×(-12.7) ≈ -2 ± 8 kcal/mol

3 ReS2 + 5 Rh = Re3Rh + 2 Rh2S3
Formation energies (kcal/mol): ReS2 -42.4; Rh 0.0; Re3Rh -14.8; Rh2S3 -67.1.
ΔE = 1×(-14.8) + 2×(-67.1) − 3×(-42.4) − 5×(0.0) ≈ -22 ± 11 kcal/mol

WBr6 + ScBr3: no products of lower energy found

MgBr2 + ThBr4: no products of lower energy found

EuF3 + YF3: no products of lower energy found

2 PdF2 + Pb = Pd + PdPbF4
Formation energies (kcal/mol): PdF2 -86.2; Pb 0.0; Pd 0.0; PdPbF4 -254.6.
ΔE = 1×(0.0) + 1×(-254.6) − 2×(-86.2) − 1×(0.0) ≈ -82 ± 3 kcal/mol